Relaxed crystal structures (calculated, machine-learned potential, ±0.05 eV per atom)

### Cs6Na4Tl13
Space group Im-3 (No. 204), 46 atoms in the conventional cell
Cell: a = 11.632 Å
Cs ×12; neighbours 8 Tl at 3.80–4.26 Å, 5 Cs at 3.93–4.32 Å, 4 Na at 4.22 Å
Na ×8; neighbours 6 Tl at 3.18 Å, 6 Cs at 4.22 Å
Tl ×2; neighbours 12 Tl at 3.18 Å
Tl ×24; neighbours 6 Tl at 3.18–3.37 Å, 2 Na at 3.18 Å, 4 Cs at 3.80–4.26 Å
Volume 787.0 Å³ per formula unit, formation energy -4.97 eV per formula unit
Same arrangement of atoms: K6Na4Tl13, Rb6Na4Tl13

### KBa3Bi4O12
Space group Pmm2 (No. 25), 20 atoms in the conventional cell
Cell: a = 6.043 Å, b = 8.559 Å, c = 6.097 Å
K ×1; neighbours 12 O at 2.82–3.28 Å
Ba ×1; neighbours 12 O at 2.80–3.29 Å
Ba ×1; neighbours 12 O at 2.77–3.32 Å
Ba ×1; neighbours 12 O at 2.80–3.30 Å
Bi ×2; neighbours 6 O at 2.14–2.20 Å
Bi ×2; neighbours 6 O at 2.11–2.17 Å
O ×1; neighbours 2 Bi at 2.17 Å, 4 Ba at 2.80–3.29 Å
O ×1; neighbours 2 Bi at 2.14 Å, 2 K at 2.82–3.28 Å, 2 Ba at 3.03 Å
O ×1; neighbours 2 Bi at 2.14 Å, 2 Ba at 2.80–3.30 Å, 2 K at 3.04 Å
O ×1; neighbours 2 Bi at 2.17 Å, 4 Ba at 2.77–3.32 Å
O ×4; neighbours 2 Bi at 2.11–2.20 Å, 3 Ba at 2.89–3.18 Å, 1 K at 2.97 Å
O ×4; neighbours 2 Bi at 2.12–2.20 Å, 3 Ba at 2.86–3.20 Å, 1 K at 3.24 Å
Volume 315.4 Å³ per formula unit, formation energy -36.44 eV per formula unit

### Ta9As2O25
Space group P1 (No. 1), 36 atoms in the conventional cell
Cell: a = 3.792 Å, b = 11.321 Å, c = 11.631 Å, α = 87.10 °, β = 82.08 °, γ = 83.36 °
Ta ×1; neighbours 6 O at 1.87–2.04 Å
Ta ×1; neighbours 6 O at 1.84–2.27 Å
Ta ×1; neighbours 6 O at 1.84–2.27 Å
Ta ×1; neighbours 6 O at 1.83–2.32 Å
Ta ×1; neighbours 6 O at 1.83–2.32 Å
Ta ×1; neighbours 6 O at 1.85–2.34 Å
Ta ×1; neighbours 6 O at 1.85–2.34 Å
Ta ×1; neighbours 6 O at 1.87–2.36 Å
Ta ×1; neighbours 6 O at 1.87–2.36 Å
As ×1; neighbours 2 O at 1.71 Å, 2 As at 2.43–2.73 Å
As ×1; neighbours 2 O at 1.71 Å, 2 As at 2.43–2.73 Å
O ×1; neighbours 3 Ta at 1.96–2.27 Å
O ×1; neighbours 3 Ta at 1.96–2.27 Å
O ×1; neighbours 3 Ta at 1.92–2.32 Å
O ×1; neighbours 3 Ta at 1.92–2.32 Å
O ×1; neighbours 3 Ta at 1.93–2.34 Å
O ×1; neighbours 3 Ta at 1.93–2.34 Å
O ×1; neighbours 3 Ta at 1.98–2.36 Å
O ×1; neighbours 3 Ta at 1.98–2.36 Å
O ×1; neighbours 2 Ta at 1.85–1.96 Å
O ×1; neighbours 2 Ta at 1.85–1.96 Å
O ×1; neighbours 2 Ta at 1.90–1.92 Å
O ×1; neighbours 2 Ta at 1.90–1.92 Å
O ×1; neighbours 1 As at 1.71 Å, 1 Ta at 2.05 Å
O ×1; neighbours 1 As at 1.71 Å, 1 Ta at 2.05 Å
O ×1; neighbours 1 As at 1.72 Å, 1 Ta at 1.95 Å
O ×1; neighbours 1 As at 1.72 Å, 1 Ta at 1.95 Å
O ×1; neighbours 2 Ta at 1.87–1.92 Å
O ×1; neighbours 2 Ta at 1.84–1.99 Å
O ×1; neighbours 2 Ta at 1.84–1.99 Å
O ×1; neighbours 2 Ta at 1.83–2.04 Å
O ×1; neighbours 2 Ta at 1.83–2.04 Å
O ×1; neighbours 2 Ta at 1.85–2.07 Å
O ×1; neighbours 2 Ta at 1.85–2.07 Å
O ×1; neighbours 2 Ta at 1.87–1.97 Å
O ×1; neighbours 2 Ta at 1.87–1.97 Å
Volume 490.9 Å³ per formula unit, formation energy -98.41 eV per formula unit

### Fe2P3O12
Space group P-1 (No. 2), 34 atoms in the conventional cell
Cell: a = 7.942 Å, b = 7.957 Å, c = 8.420 Å, α = 90.10 °, β = 116.90 °, γ = 119.10 °
Fe ×2; neighbours 6 O at 1.84–2.03 Å
Fe ×2; neighbours 6 O at 1.82–1.88 Å
P ×2; neighbours 4 O at 1.52–1.56 Å
P ×2; neighbours 4 O at 1.49–1.58 Å
P ×2; neighbours 4 O at 1.49–1.57 Å
O ×2; neighbours 1 P at 1.52 Å, 1 Fe at 1.87 Å
O ×2; neighbours 1 P at 1.57 Å, 1 Fe at 1.83 Å
O ×2; neighbours 1 P at 1.54 Å, 1 Fe at 1.86 Å
O ×2; neighbours 1 P at 1.49 Å, 1 Fe at 2.03 Å
O ×2; neighbours 1 P at 1.53 Å, 1 Fe at 1.88 Å
O ×2; neighbours 1 P at 1.58 Å, 1 Fe at 1.82 Å
O ×2; neighbours 1 P at 1.52 Å, 1 Fe at 1.86 Å
O ×2; neighbours 1 P at 1.49 Å, 1 Fe at 2.00 Å
O ×2; neighbours 1 P at 1.53 Å, 1 Fe at 1.86 Å
O ×2; neighbours 1 P at 1.56 Å, 1 Fe at 1.84 Å
O ×2; neighbours 1 P at 1.53 Å, 1 Fe at 1.87 Å
O ×2; neighbours 1 P at 1.53 Å, 1 Fe at 1.84 Å
Volume 198.7 Å³ per formula unit, formation energy -30.91 eV per formula unit

### Cu2Zn
Space group P-3m1 (No. 164), 3 atoms in the conventional cell
Cell: a = 2.615 Å, c = 6.290 Å
Zn ×1; neighbours 6 Cu at 2.61 Å, 6 Zn at 2.62 Å
Cu ×2; neighbours 9 Cu at 2.54–2.62 Å, 3 Zn at 2.61 Å
Volume 37.3 Å³ per formula unit, formation energy -0.12 eV per formula unit
Same arrangement of atoms: MnPt2, Ag2Hg

### BeF2
Space group P-4m2 (No. 115), 3 atoms in the conventional cell
Cell: a = 2.685 Å, c = 4.014 Å
Be ×1; neighbours 4 F at 1.56 Å
F ×2; neighbours 2 Be at 1.56 Å
Volume 28.9 Å³ per formula unit, formation energy -10.42 eV per formula unit

### Zr2Ti3Ga3
Space group P6_3/mcm (No. 193), 16 atoms in the conventional cell
Cell: a = 7.795 Å, c = 5.605 Å
Zr ×4; neighbours 6 Ga at 2.80 Å, 2 Zr at 2.80 Å, 6 Ti at 3.34 Å
Ti ×6; neighbours 5 Ga at 2.62–3.03 Å, 6 Ti at 3.22–3.36 Å, 4 Zr at 3.34 Å
Ga ×6; neighbours 5 Ti at 2.62–3.03 Å, 4 Zr at 2.80 Å
Volume 147.5 Å³ per formula unit, formation energy -3.09 eV per formula unit
Same arrangement of atoms: Hf2Ti3Ga3, Zr2Ti3Sn3, Hf3Nb2Ga3, V2Mn3Si3

### ScFe2
Space group P6_3/mmc (No. 194), 24 atoms in the conventional cell
Cell: a = 4.959 Å, c = 16.174 Å
Sc ×4; neighbours 12 Fe at 2.90 Å, 4 Sc at 3.03 Å
Sc ×4; neighbours 12 Fe at 2.90 Å, 4 Sc at 3.04 Å
Fe ×4; neighbours 6 Fe at 2.47–2.49 Å, 6 Sc at 2.91 Å
Fe ×6; neighbours 6 Fe at 2.47 Å, 6 Sc at 2.90 Å
Fe ×6; neighbours 6 Fe at 2.45–2.50 Å, 6 Sc at 2.90 Å
Volume 43.1 Å³ per formula unit, formation energy -0.64 eV per formula unit
Same arrangement of atoms: ZrMn2, ZrCr2, TiCr2, Mg2Th

---

Cs3TlO3 polymorphs (±5 kJ/mol)

A) P2_1/c, 175.1 Å³ per formula unit, energy above the lowest 0.0 kJ/mol; a = 8.184 Å, b = 7.285 Å, c = 11.789 Å, β = 94.6 °
   Cs (0.146, 0.823, 0.570): 5 O at 2.84–3.72 Å
   Cs (0.546, 0.125, 0.655): 7 O at 2.96–3.89 Å
   Cs (0.128, 0.316, 0.694): 5 O at 2.85–3.23 Å
   Tl (0.662, 0.588, 0.569): 4 O at 2.11–2.24 Å
   O (0.754, 0.853, 0.540): 1 Tl at 2.12 Å, 6 Cs at 2.84–3.23 Å
   O (0.398, 0.546, 0.598): 2 Tl at 2.22–2.24 Å, 5 Cs at 2.88–3.89 Å
   O (0.797, 0.434, 0.696): 1 Tl at 2.11 Å, 6 Cs at 2.85–3.72 Å
B) C2/m, 174.8 Å³ per formula unit, energy above the lowest 6.7 kJ/mol; a = 7.999 Å, b = 12.250 Å, c = 7.298 Å, β = 102.1 °
   Cs (0.867, 0.500, 0.157): 5 O at 2.78–3.24 Å
   Cs (0.000, 0.808, 0.000): 6 O at 2.86–3.40 Å
   Cs (0.000, 0.742, 0.500): 6 O at 3.06–3.50 Å
   Tl (0.680, 0.500, 0.652): 4 O at 2.12–2.22 Å
   O (0.597, 0.500, 0.342): 2 Tl at 2.22 Å, 5 Cs at 2.78–3.50 Å
   O (0.802, 0.357, 0.775): 1 Tl at 2.12 Å, 6 Cs at 2.86–3.25 Å

---

CuTl3 polymorphs (±7 meV/atom)

A) I4/mmm, 92.4 Å³ per formula unit, energy above the lowest 2 meV/atom; a = 4.525 Å, c = 9.020 Å
   Tl (0.500, 0.000, 0.750): 4 Cu at 3.19 Å, 8 Tl at 3.19 Å
   Tl (0.500, 0.500, 0.000): 8 Tl at 3.19 Å, 4 Cu at 3.20 Å
   Cu (0.500, 0.500, 0.500): 12 Tl at 3.19 Å

B) Pm-3m, 92.4 Å³ per formula unit, energy above the lowest 0 meV/atom; a = 4.522 Å
   Tl (0.000, 0.500, 0.500): 8 Tl at 3.20 Å, 4 Cu at 3.20 Å
   Cu (0.000, 0.000, 0.000): 12 Tl at 3.20 Å

---

TlCuO2 polymorphs (±3 kJ/mol)

A) R-3m, 59.2 Å³ per formula unit, relative energy 0.0 kJ/mol
   Tl: 6 O at 2.26 Å
   Cu: 2 O at 1.83 Å
   O: 1 Cu at 1.83 Å, 3 Tl at 2.26 Å

B) P6_3/mmc, 59.2 Å³ per formula unit, relative energy 0.0 kJ/mol
   Tl: 6 O at 2.26 Å
   Cu: 2 O at 1.83 Å
   O: 1 Cu at 1.83 Å, 3 Tl at 2.26 Å

C) P2_1/m, 73.9 Å³ per formula unit, relative energy 54.7 kJ/mol
   Tl: 4 O at 2.58 Å
   Cu: 4 O at 1.82 Å
   O: 2 Cu at 1.82 Å, 2 Tl at 2.58 Å

---

Mixtures of solids and their lowest-energy products at 0 K

5 TlF + U = 4 Tl + TlUF5   -157 ± 5 kcal/mol
TbCl3 + ErCl3: no products of lower energy found
SiO2 + RuO2: no products of lower energy found
Tl2O + 2 HgO = 2 Hg + Tl2O3   -16 ± 3 kcal/mol
AgI + NiI2: no products of lower energy found
2 FeSe + Ru = 2 Fe + RuSe2   -12 ± 4 kcal/mol
LiCl + TlCl3: no products of lower energy found
CeF3 + Tb: no products of lower energy found
Tm2Se3 + Cd: no products of lower energy found
CeCl3 + La = Ce + LaCl3   -4 ± 2 kcal/mol

---

Isostructural M2NaTlF6, M = K, Rb and Cs, Fm-3m (No. 225) (±0.03 eV per atom)

- K2NaTlF6: a 8.626 Å, energy of formation -26.15 eV per formula unit
- Rb2NaTlF6: a 8.718 Å, energy of formation -26.46 eV per formula unit
- Cs2NaTlF6: a 8.910 Å, energy of formation -26.67 eV per formula unit

---

Mixtures of solids and their lowest-energy products at 0 K

TlF + WF6: no products of lower energy found
NaBr + Pb: no products of lower energy found
BeS + Fe: no products of lower energy found
LaN + Li3N: no products of lower energy found
Nd2O3 + Pb: no products of lower energy found
CuS + Np2S5: no products of lower energy found

---

Median bond lengths in relaxed crystals

| bond | neighbours | average length, median (Å) | average length, middle 80% (Å) | crystals | example |
| --- | --- | --- | --- | --- | --- |
| Tl(III)–F | 6 | 2.13 | 2.12–2.16 | 29 | Cs3TlF6 |

---

Mixtures of solids and their lowest-energy products at 0 K

3 TlF3 + Re ⟶ ReF6 + 3 TlF   -163 ± 20 kJ/mol
Na2S + Sn: no products of lower energy found

---

TlPF6 polymorphs (±5 kJ/mol)

A) R-3m, 118.1 Å³ per formula unit, relative energy 0.6 kJ/mol
   P: 6 F at 1.61 Å
   F: 1 P at 1.61 Å

B) Pa-3, 117.5 Å³ per formula unit, relative energy 0.0 kJ/mol
   Tl: 6 F at 3.01 Å
   P: 6 F at 1.61 Å
   F: 1 P at 1.61 Å, 1 Tl at 3.01 Å